Crystal structures (computed, from a machine-learned potential, ±0.05 eV per atom)

### Na2ZnH4S2O8
Space group P2_1/c (No. 14), 34 atoms in the conventional cell
Cell: a = 5.021 Å, b = 7.881 Å, c = 9.280 Å, β = 98.39 °
Na ×4; neighbours 6 O at 2.33–2.85 Å
Zn ×2; neighbours 4 O at 2.01–2.04 Å
H ×4
H ×4
S ×4; neighbours 4 O at 1.46–1.50 Å
O ×4; neighbours 1 S at 1.46 Å, 2 Na at 2.34–2.85 Å
O ×4; neighbours 1 S at 1.50 Å, 1 Zn at 2.01 Å, 1 Na at 2.38 Å
O ×4; neighbours 1 S at 1.49 Å, 1 Zn at 2.04 Å, 1 Na at 2.47 Å
O ×4; neighbours 1 S at 1.46 Å, 2 Na at 2.33–2.36 Å
Volume 181.7 Å³ per formula unit, formation energy -24.31 eV per formula unit

### VSO4F3
Space group P1 (No. 1), 36 atoms in the conventional cell
Cell: a = 7.281 Å, b = 8.019 Å, c = 9.414 Å, α = 96.67 °, β = 90.64 °, γ = 90.06 °
V ×1; neighbours 2 O at 1.55–2.58 Å, 4 F at 1.74–1.94 Å
V ×1; neighbours 1 O at 1.56 Å, 4 F at 1.74–1.96 Å
V ×1; neighbours 2 O at 1.56–2.74 Å, 4 F at 1.74–1.96 Å
V ×1; neighbours 2 O at 1.55–2.58 Å, 4 F at 1.74–1.94 Å
S ×1; neighbours 3 O at 1.41 Å
S ×1; neighbours 3 O at 1.41 Å
S ×1; neighbours 3 O at 1.41 Å
S ×1; neighbours 3 O at 1.41 Å
O ×1; neighbours 1 S at 1.41 Å
O ×1; neighbours 1 S at 1.42 Å, 1 V at 2.58 Å
O ×1; neighbours 1 S at 1.41 Å
O ×1; neighbours 1 S at 1.41 Å
O ×1; neighbours 1 S at 1.42 Å
O ×1; neighbours 1 S at 1.41 Å
O ×1; neighbours 1 V at 1.56 Å
O ×1; neighbours 1 V at 1.55 Å
O ×1; neighbours 1 S at 1.41 Å, 1 V at 2.74 Å
O ×1; neighbours 1 S at 1.42 Å, 1 V at 2.58 Å
O ×1; neighbours 1 S at 1.41 Å
O ×1; neighbours 1 S at 1.41 Å
O ×1; neighbours 1 S at 1.42 Å
O ×1; neighbours 1 S at 1.41 Å
O ×1; neighbours 1 V at 1.56 Å
O ×1; neighbours 1 V at 1.55 Å
F ×1; neighbours 1 V at 1.75 Å
F ×1; neighbours 1 V at 1.74 Å
F ×1; neighbours 2 V at 1.91–1.96 Å
F ×1; neighbours 2 V at 1.91–1.94 Å
F ×1; neighbours 1 V at 1.74 Å
F ×1; neighbours 1 V at 1.78 Å
F ×1; neighbours 1 V at 1.75 Å
F ×1; neighbours 1 V at 1.74 Å
F ×1; neighbours 2 V at 1.91–1.94 Å
F ×1; neighbours 2 V at 1.91–1.96 Å
F ×1; neighbours 1 V at 1.78 Å
F ×1; neighbours 1 V at 1.74 Å
Volume 136.5 Å³ per formula unit, formation energy -17.75 eV per formula unit

### VH24C8N4
Space group P-1 (No. 2), 148 atoms in the conventional cell
Cell: a = 8.139 Å, b = 11.898 Å, c = 13.492 Å, α = 75.96 °, β = 79.51 °, γ = 85.11 °
V: neighbours 4 N at 1.87 Å
H: neighbours 1 C at 1.09 Å
C: neighbours 3 H at 1.09 Å, 1 N at 1.45 Å
N: neighbours 2 C at 1.45 Å, 1 V at 1.87 Å
Volume 311.3 Å³ per formula unit, formation energy -4.82 eV per formula unit

### ScIr3
Space group Pm-3m (No. 221), 4 atoms in the conventional cell
Cell: a = 3.903 Å
Sc ×1; neighbours 12 Ir at 2.76 Å, 6 Sc at 3.90 Å
Ir ×3; neighbours 8 Ir at 2.76 Å, 4 Sc at 2.76 Å
Volume 59.5 Å³ per formula unit, formation energy -2.36 eV per formula unit

### Na5InS4
Space group P2_1/m (No. 11), 20 atoms in the conventional cell
Cell: a = 6.722 Å, b = 8.723 Å, c = 7.781 Å, β = 91.07 °
Na ×4; neighbours 4 S at 2.69–2.87 Å
Na ×2; neighbours 5 S at 2.85–3.12 Å
Na ×2; neighbours 4 S at 2.68–2.90 Å
Na ×2; neighbours 6 S at 2.86–3.15 Å
In ×2; neighbours 4 S at 2.46–2.48 Å
S ×2; neighbours 1 In at 2.46 Å, 5 Na at 2.69–2.90 Å
S ×4; neighbours 1 In at 2.48 Å, 6 Na at 2.74–3.12 Å
S ×2; neighbours 1 In at 2.47 Å, 6 Na at 2.68–3.15 Å
Volume 228.1 Å³ per formula unit, formation energy -12.30 eV per formula unit

### Na9MgNb5Si9O36
Space group P1 (No. 1), 360 atoms in the conventional cell
Cell: a = 8.934 Å, b = 21.946 Å, c = 23.602 Å, α = 90.04 °, β = 100.89 °, γ = 90.04 °
Na: neighbours 6 to 9 O at 2.27–3.04 Å
Mg: neighbours 6 O at 1.99–2.20 Å
Nb: neighbours 6 O at 1.86–2.10 Å
Si: neighbours 4 O at 1.57–1.69 Å
O: neighbours 1 Si at 1.57–1.69 Å, 0 to 1 Nb at 1.86–2.10 Å, 0 to 3 Na at 2.27–3.04 Å, 0 to 1 Mg at 1.99–2.20 Å
Volume 757.4 Å³ per formula unit, formation energy -171.41 eV per formula unit

---

Crystal structure

PrPdP
Space group P6_3/mmc (No. 194), 6 atoms in the conventional cell
Cell: a = 4.212 Å, c = 7.717 Å
Pr ×2 at 0.0000 0.0000 0.5000; neighbours 6 Pd at 3.10 Å, 6 P at 3.10 Å, 8 Pr at 3.86–4.21 Å
P ×2 at 0.6667 0.3333 0.2500; neighbours 3 Pd at 2.43 Å, 6 Pr at 3.10 Å
Pd ×2 at 0.3333 0.6667 0.2500; neighbours 3 P at 2.43 Å, 6 Pr at 3.10 Å
Volume 59.3 Å³ per formula unit, formation energy -4.18 eV per formula unit
Same arrangement of atoms: LaNiSb, LaPdAs, YbCuSb, YbCuSi